## Relaxed crystal structures (calculated, ±0.04 eV per atom)

CSClO3F3
Space group P2_1/c (No. 14), 36 atoms in the conventional cell
Cell: a = 5.001 Å, b = 22.435 Å, c = 5.106 Å, β = 111.87 °
C ×4 at 0.2154 0.5689 0.3209
S ×4 at 0.0249 0.8376 0.0025
Cl ×4 at 0.6144 0.3101 0.1982
O ×4 at 0.8902 0.8797 0.1186
O ×4 at 0.8502 0.3705 0.7061
O ×4 at 0.1203 0.2875 0.6525
F ×4 at 0.6382 0.4412 0.8407
F ×4 at 0.6284 0.0544 0.9162
F ×4 at 0.0217 0.0367 0.2664
Volume 132.9 Å³ per formula unit, formation energy -12.84 eV per formula unit

TlBS3
Space group P2_1/c (No. 14), 20 atoms in the conventional cell
Cell: a = 6.824 Å, b = 11.643 Å, c = 5.755 Å, β = 113.79 °
Tl ×4 at 0.7480 0.0827 0.2785
B ×4 at 0.3046 0.2290 0.3652
S ×4 at 0.0549 0.1816 0.8340
S ×4 at 0.1936 0.4078 0.6741
S ×4 at 0.4737 0.1951 0.7130
Volume 104.6 Å³ per formula unit, formation energy -2.21 eV per formula unit

Np2S5
Space group Pbcn (No. 60), 28 atoms in the conventional cell
Cell: a = 7.363 Å, b = 9.870 Å, c = 7.413 Å
Np ×8 at 0.2648 0.1478 0.0153
S ×8 at 0.3983 0.3996 0.1467
S ×8 at 0.3655 0.1068 0.3842
S ×4 at 0.0000 0.2510 0.2500
Volume 134.7 Å³ per formula unit, formation energy -10.92 eV per formula unit